## Relaxed crystal structures (calculated, from a machine-learned potential, ±3 kJ/mol per atom)

### Rb2KGdCl6
Space group Fm-3m (No. 225), 40 atoms in the conventional cell
Cell: a = 11.082 Å
K ×4; neighbours 6 Cl at 2.91 Å
Rb ×8; neighbours 12 Cl at 3.92 Å
Gd ×4; neighbours 6 Cl at 2.64 Å
Cl ×24; neighbours 1 Gd at 2.64 Å, 1 K at 2.91 Å, 4 Rb at 3.92 Å
Volume 340.2 Å³ per formula unit, formation energy -2311 kJ/mol

---

### LaGdCl2O2
Space group P4mm (No. 99), 6 atoms in the conventional cell
Cell: a = 4.007 Å, c = 6.757 Å
La ×1; neighbours 4 O at 2.36 Å, 6 Cl at 3.07–3.68 Å
Gd ×1; neighbours 4 O at 2.29 Å, 6 Cl at 3.06–3.70 Å
Cl ×1; neighbours 2 La at 3.07–3.68 Å, 4 Gd at 3.13 Å
Cl ×1; neighbours 2 Gd at 3.06–3.70 Å, 4 La at 3.13 Å
O ×2; neighbours 2 Gd at 2.29 Å, 2 La at 2.36 Å
Volume 108.5 Å³ per formula unit, formation energy -2008 kJ/mol

---

## Relaxed crystal structure (±0.03 eV/atom)

### LiGdCl4
Space group I4_1/a (No. 88), 24 atoms in the conventional cell, origin choice 2
Cell: a = 6.415 Å, c = 13.080 Å
Li ×4 at 0.5000 0.2500 0.3750
Gd ×4 at 0.5000 0.7500 0.1250
Cl ×16 at 0.2182 0.0815 0.4552
Volume 134.6 Å³ per formula unit, formation energy -2.452 eV/atom
Same arrangement of atoms: BiWO4, LaNbO4, CaZnF4